## Crystal structures (computed, ±0.05 eV per atom)

Pr2NiGe6
Space group Amm2 (No. 38), 18 atoms in the conventional cell
Cell: a = 4.095 Å, b = 4.025 Å, c = 21.722 Å
Pr ×2 at 0.5000 0.5000 0.7212; neighbours 10 Ge at 3.05–3.26 Å, 6 Pr at 4.03–4.15 Å
Pr ×2 at 0.5000 0.0000 0.8880; neighbours 10 Ge at 3.07–3.31 Å, 4 Ni at 3.13 Å, 6 Pr at 4.03–4.15 Å
Ni ×2 at 0.0000 0.5000 0.9459; neighbours 5 Ge at 2.34–2.37 Å, 4 Pr at 3.13 Å
Ge ×2 at 0.5000 0.0000 0.5009; neighbours 2 Ni at 2.37 Å, 5 Ge at 2.46–2.87 Å, 2 Pr at 3.17 Å
Ge ×2 at 0.5000 0.0000 0.6143; neighbours 5 Ge at 2.46–2.87 Å, 2 Pr at 3.07 Å
Ge ×2 at 0.0000 0.5000 0.5014; neighbours 2 Ni at 2.35 Å, 5 Ge at 2.47–2.87 Å, 2 Pr at 3.20 Å
Ge ×2 at 0.0000 0.5000 0.6151; neighbours 5 Ge at 2.47–2.87 Å, 2 Pr at 3.08 Å
Ge ×2 at 0.0000 0.5000 0.8382; neighbours 1 Ni at 2.34 Å, 2 Ge at 2.52 Å, 6 Pr at 3.07–3.26 Å
Ge ×2 at 0.0000 0.0000 0.7681; neighbours 2 Ge at 2.52 Å, 6 Pr at 3.05–3.31 Å
Volume 179.0 Å³ per formula unit, formation energy -5.44 eV per formula unit

PrNiGe2
Space group Cmcm (No. 63), 16 atoms in the conventional cell
Cell: a = 4.210 Å, b = 16.672 Å, c = 4.170 Å
Pr ×4 at 0.0000 0.8920 0.7500; neighbours 10 Ge at 3.15–3.28 Å, 5 Ni at 3.21–3.51 Å, 6 Pr at 4.16–4.21 Å
Ni ×4 at 0.0000 0.6815 0.7500; neighbours 5 Ge at 2.32–2.39 Å, 5 Pr at 3.21–3.51 Å
Ge ×4 at 0.0000 0.7500 0.2500; neighbours 4 Ni at 2.38–2.39 Å, 4 Pr at 3.15 Å
Ge ×4 at 0.0000 0.5427 0.7500; neighbours 1 Ni at 2.32 Å, 2 Ge at 2.52 Å, 6 Pr at 3.16–3.28 Å
Volume 73.2 Å³ per formula unit, formation energy -3.41 eV per formula unit

Ni4Pt5Ge
Space group P4/mmm (No. 123), 10 atoms in the conventional cell
Cell: a = 2.764 Å, c = 17.429 Å
Ni ×2 at 0.0000 0.0000 0.2055; neighbours 8 Pt at 2.59–2.66 Å, 4 Ni at 2.76 Å
Ni ×2 at 0.0000 0.0000 0.4014; neighbours 8 Pt at 2.60 Å, 4 Ni at 2.76 Å
Ge ×1 at 0.0000 0.0000 0.0000; neighbours 8 Pt at 2.65 Å, 4 Ge at 2.76 Å
Pt ×2 at 0.5000 0.5000 0.1024; neighbours 4 Ge at 2.65 Å, 4 Ni at 2.66 Å, 4 Pt at 2.76 Å
Pt ×2 at 0.5000 0.5000 0.3030; neighbours 8 Ni at 2.59 Å, 4 Pt at 2.76 Å
Pt ×1 at 0.5000 0.5000 0.5000; neighbours 8 Ni at 2.60 Å, 4 Pt at 2.76 Å
Volume 133.2 Å³ per formula unit, formation energy -1.19 eV per formula unit

Rh2NiGe
Space group Fm-3m (No. 225), 16 atoms in the conventional cell
Cell: a = 5.896 Å
Ni ×4 at 0.5000 0.0000 0.5000; neighbours 8 Rh at 2.55 Å, 6 Ge at 2.95 Å
Ge ×4 at 0.5000 0.5000 0.5000; neighbours 8 Rh at 2.55 Å, 6 Ni at 2.95 Å
Rh ×8 at 0.2500 0.7500 0.2500; neighbours 4 Ni at 2.55 Å, 4 Ge at 2.55 Å, 6 Rh at 2.95 Å
Volume 51.3 Å³ per formula unit, formation energy -1.44 eV per formula unit
Same arrangement of atoms: CrFe2Ga, HfRh2Sn, Fe2AlSi, Y2TcPd

Sc9Ni5Ge8
Space group Immm (No. 71), 44 atoms in the conventional cell
Cell: a = 3.918 Å, b = 9.002 Å, c = 20.956 Å
Sc ×8 at 0.0000 0.3008 0.9149; neighbours 5 Ge at 2.70–2.86 Å, 3 Ni at 3.04–3.24 Å, 9 Sc at 3.20–3.92 Å
Sc ×4 at 0.5000 0.0000 0.7257; neighbours 8 Ge at 2.77–3.32 Å, 6 Ni at 2.89–2.97 Å, 5 Sc at 3.41–3.92 Å
Sc ×4 at 0.0000 0.5000 0.6117; neighbours 6 Ge at 2.85–2.89 Å, 4 Ni at 3.03–3.05 Å, 7 Sc at 3.39–3.92 Å
Sc ×2 at 0.5000 0.5000 0.0000; neighbours 4 Ge at 2.77–2.88 Å, 10 Sc at 3.20–3.92 Å
Ni ×8 at 0.5000 0.2743 0.8045; neighbours 4 Ge at 2.31–2.45 Å, 6 Sc at 2.89–3.04 Å, 2 Ni at 3.04 Å
Ni ×2 at 0.0000 0.0000 0.0000; neighbours 4 Ge at 2.54 Å, 8 Sc at 3.05–3.24 Å
Ge ×8 at 0.0000 0.8612 0.8062; neighbours 3 Ni at 2.31–2.45 Å, 1 Ge at 2.50 Å, 6 Sc at 2.70–3.32 Å
Ge ×4 at 0.0000 0.6801 0.5000; neighbours 2 Ni at 2.54 Å, 7 Sc at 2.85–2.88 Å
Ge ×4 at 0.5000 0.5000 0.8678; neighbours 2 Ni at 2.43 Å, 7 Sc at 2.77–2.83 Å
Volume 369.5 Å³ per formula unit, formation energy -18.37 eV per formula unit

ScNi6Ge6
Space group P6/mmm (No. 191), 52 atoms in the conventional cell
Cell: a = 10.124 Å, c = 7.766 Å
Sc ×1 at 0.0000 0.0000 0.0000; neighbours 8 Ge at 2.66–2.91 Å, 12 Ni at 3.20 Å
Sc ×3 at 0.0000 0.5000 0.5000; neighbours 8 Ge at 2.65–2.92 Å, 12 Ni at 3.17–3.20 Å
Ni ×12 at 0.0000 0.7501 0.2533; neighbours 6 Ge at 2.42–2.64 Å, 4 Ni at 2.53 Å, 2 Sc at 3.17–3.20 Å
Ni ×12 at 0.4998 0.2499 0.2471; neighbours 6 Ge at 2.41–2.62 Å, 4 Ni at 2.53 Å, 2 Sc at 3.20 Å
Ge ×6 at 0.3314 0.1657 0.0000; neighbours 6 Ni at 2.42–2.45 Å, 1 Sc at 2.91 Å
Ge ×6 at 0.3370 0.1685 0.5000; neighbours 6 Ni at 2.42 Å, 2 Sc at 2.91 Å
Ge ×2 at 0.6667 0.3333 0.0000; neighbours 6 Ni at 2.41 Å
Ge ×2 at 0.6667 0.3333 0.5000; neighbours 6 Ni at 2.45 Å, 3 Sc at 2.92 Å
Ge ×2 at 0.0000 0.0000 0.3426; neighbours 1 Ge at 2.44 Å, 6 Ni at 2.62 Å, 1 Sc at 2.66 Å
Ge ×6 at 0.0000 0.5000 0.1589; neighbours 1 Ge at 2.47 Å, 6 Ni at 2.62 Å, 1 Sc at 2.65 Å
Volume 172.3 Å³ per formula unit, formation energy -5.66 eV per formula unit